Relaxed crystal structures (computed, machine-learned potential, ±0.07 eV/atom)

### Tb2PdAg
Space group P4/mmm (No. 123), 4 atoms in the conventional cell
Cell: a = 3.531 Å, c = 7.142 Å
Tb ×2 at 0.0000 0.0000 0.2621; neighbours 4 Pd at 3.02 Å, 4 Ag at 3.12 Å, 6 Tb at 3.40–3.74 Å
Ag ×1 at 0.5000 0.5000 0.0000; neighbours 8 Tb at 3.12 Å, 4 Ag at 3.53 Å
Pd ×1 at 0.5000 0.5000 0.5000; neighbours 8 Tb at 3.02 Å
Volume 89.1 Å³ per formula unit, formation energy -0.575 eV/atom
Same arrangement of atoms: Dy2AgIn

### Th4PdAg
Space group I422 (No. 97), 12 atoms in the conventional cell
Cell: a = 7.417 Å, c = 5.843 Å
Th ×8 at 0.1592 0.6592 0.7500; neighbours 2 Pd at 3.15 Å, 2 Ag at 3.15 Å, 11 Th at 3.34–3.95 Å
Ag ×2 at 0.5000 0.5000 0.0000; neighbours 2 Pd at 2.92 Å, 8 Th at 3.15 Å
Pd ×2 at 0.5000 0.5000 0.5000; neighbours 2 Ag at 2.92 Å, 8 Th at 3.15 Å
Volume 160.7 Å³ per formula unit, formation energy -0.302 eV/atom
Same arrangement of atoms: MnCoSn4, Zr4NiCu, FeCoSn4, Hf4AlSi

### Pd2AgTl
Space group Fm-3m (No. 225), 16 atoms in the conventional cell
Cell: a = 6.419 Å
Tl ×4 at 0.0000 0.0000 0.5000; neighbours 8 Pd at 2.78 Å, 6 Ag at 3.21 Å
Ag ×4 at 0.0000 0.0000 0.0000; neighbours 8 Pd at 2.78 Å, 6 Tl at 3.21 Å
Pd ×8 at 0.7500 0.2500 0.2500; neighbours 4 Tl at 2.78 Å, 4 Ag at 2.78 Å, 6 Pd at 3.21 Å
Volume 66.1 Å³ per formula unit, formation energy -0.260 eV/atom
Same arrangement of atoms: Ho2IrAu, LiTa2Re, Hf2TcCo, MnFe2P


Relaxed crystal structures (±1.2 kcal/mol per atom)

### Y2PdAg
Space group Fm-3m (No. 225), 16 atoms in the conventional cell
Cell: a = 7.070 Å
Y ×8; neighbours 4 Pd at 3.06 Å, 4 Ag at 3.06 Å, 6 Y at 3.54 Å
Ag ×4; neighbours 8 Y at 3.06 Å, 6 Pd at 3.54 Å
Pd ×4; neighbours 8 Y at 3.06 Å, 6 Ag at 3.54 Å
Volume 88.4 Å³ per formula unit, formation energy -54 kcal/mol

### Yb2PdAg
Space group Fm-3m (No. 225), 16 atoms in the conventional cell
Cell: a = 7.093 Å
Yb ×8; neighbours 4 Pd at 3.07 Å, 4 Ag at 3.07 Å, 6 Yb at 3.55 Å
Ag ×4; neighbours 8 Yb at 3.07 Å, 6 Pd at 3.55 Å
Pd ×4; neighbours 8 Yb at 3.07 Å, 6 Ag at 3.55 Å
Volume 89.2 Å³ per formula unit, formation energy -45 kcal/mol

### YbPd2Ag
Space group Fm-3m (No. 225), 16 atoms in the conventional cell
Cell: a = 6.536 Å
Yb ×4; neighbours 8 Pd at 2.83 Å, 6 Ag at 3.27 Å, 12 Yb at 4.62 Å
Ag ×4; neighbours 8 Pd at 2.83 Å, 6 Yb at 3.27 Å
Pd ×8; neighbours 4 Ag at 2.83 Å, 4 Yb at 2.83 Å, 6 Pd at 3.27 Å
Volume 69.8 Å³ per formula unit, formation energy -49 kcal/mol

### Yb2PdAg
Space group P4/mmm (No. 123), 4 atoms in the conventional cell
Cell: a = 3.530 Å, c = 7.178 Å
Yb ×2; neighbours 4 Pd at 3.01 Å, 4 Ag at 3.14 Å, 6 Yb at 3.38–3.80 Å
Ag ×1; neighbours 8 Yb at 3.14 Å, 4 Ag at 3.53 Å
Pd ×1; neighbours 8 Yb at 3.01 Å
Volume 89.5 Å³ per formula unit, formation energy -46 kcal/mol